# Crystal structure (computed, ±0.05 eV/atom)

### Tm2OsPd
Space group Fm-3m (No. 225), 16 atoms in the conventional cell
Cell: a = 6.745 Å
Tm ×8 at 0.2500 0.7500 0.7500; neighbours 4 Pd at 2.92 Å, 4 Os at 2.92 Å, 6 Tm at 3.37 Å
Os ×4 at 0.0000 0.0000 0.0000; neighbours 8 Tm at 2.92 Å, 6 Pd at 3.37 Å
Pd ×4 at 0.0000 0.0000 0.5000; neighbours 8 Tm at 2.92 Å, 6 Os at 3.37 Å
Volume 76.7 Å³ per formula unit, formation energy -0.590 eV/atom

# Crystal structures (±1.2 kcal/mol per atom)

### Y2OsPd
Space group P4/mmm (No. 123), 4 atoms in the conventional cell
Cell: a = 4.838 Å, c = 3.425 Å
Y ×2 at 0.5000 0.0000 0.0000; neighbours 4 Os at 2.96 Å, 4 Pd at 2.96 Å, 6 Y at 3.42 Å
Os ×1 at 0.5000 0.5000 0.5000; neighbours 8 Y at 2.96 Å, 4 Pd at 3.42 Å, 2 Os at 3.42 Å
Pd ×1 at 0.0000 0.0000 0.5000; neighbours 8 Y at 2.96 Å, 4 Os at 3.42 Å, 2 Pd at 3.42 Å
Volume 80.1 Å³ per formula unit, formation energy -45 kcal/mol
Same arrangement of atoms: V2MoTc, Hf2VIr, Hf2MnRe, Ti2CrCo

### Pm2OsZn
Space group Fm-3m (No. 225), 16 atoms in the conventional cell
Cell: a = 7.033 Å
Pm ×8 at 0.2500 0.2500 0.7500; neighbours 4 Os at 3.05 Å, 4 Zn at 3.05 Å, 18 Pm at 3.52–4.97 Å
Zn ×4 at 0.5000 0.5000 0.5000; neighbours 8 Pm at 3.05 Å
Os ×4 at 0.0000 0.0000 0.0000; neighbours 8 Pm at 3.05 Å
Volume 87.0 Å³ per formula unit, formation energy -17 kcal/mol
Same arrangement of atoms: La2RuAu, Pr2IrNi, La2OsAg